## Relaxed crystal structures (computed, machine-learned potential, ±1.2 kcal/mol per atom)

### Li4ZnP2S8
Space group P1 (No. 1), 120 atoms in the conventional cell
Cell: a = 9.358 Å, b = 11.321 Å, c = 22.628 Å, α = 90.01 °, β = 90.02 °, γ = 90.05 °
Li: neighbours 4 S at 2.31–2.68 Å
Zn: neighbours 4 S at 2.29–2.39 Å
P: neighbours 4 S at 1.99–2.11 Å
S: neighbours 1 P at 1.99–2.11 Å, 0 to 1 Zn at 2.29–2.39 Å, 1 to 3 Li at 2.31–2.68 Å
Volume 299.7 Å³ per formula unit, formation energy -331 kcal/mol

### Zr2Ni2In
Space group P4/mbm (No. 127), 10 atoms in the conventional cell
Cell: a = 7.147 Å, c = 3.323 Å
Zr ×4; neighbours 6 Ni at 2.67–2.69 Å, 4 In at 3.13 Å, 7 Zr at 3.32–3.76 Å
In ×2; neighbours 4 Ni at 2.82 Å, 8 Zr at 3.13 Å, 2 In at 3.32 Å
Ni ×4; neighbours 1 Ni at 2.53 Å, 6 Zr at 2.67–2.69 Å, 2 In at 2.82 Å
Volume 84.9 Å³ per formula unit, formation energy -67 kcal/mol
Same arrangement of atoms: Lu2Pd2Cd, Dy2Pd2Pb

### CuLuS2
Space group Pnma (No. 62), 16 atoms in the conventional cell
Cell: a = 13.101 Å, b = 3.882 Å, c = 6.196 Å
Lu ×4; neighbours 6 S at 2.60–2.73 Å
Cu ×4; neighbours 4 S at 2.30–2.45 Å
S ×4; neighbours 1 Cu at 2.30 Å, 3 Lu at 2.60–2.64 Å
S ×4; neighbours 3 Cu at 2.34–2.45 Å, 3 Lu at 2.72 Å
Volume 78.8 Å³ per formula unit, formation energy -148 kcal/mol

### CuMnO3
Space group P-1 (No. 2), 10 atoms in the conventional cell
Cell: a = 4.795 Å, b = 4.925 Å, c = 5.177 Å, α = 65.29 °, β = 88.52 °, γ = 62.23 °
Mn ×2; neighbours 6 O at 1.86–1.93 Å, 1 Mn at 2.81 Å
Cu ×2; neighbours 5 O at 1.91–2.22 Å
O ×2; neighbours 2 Mn at 1.86–1.92 Å, 2 Cu at 2.01–2.22 Å
O ×2; neighbours 2 Mn at 1.86–1.89 Å, 1 Cu at 1.91 Å
O ×2; neighbours 2 Mn at 1.92–1.93 Å, 2 Cu at 1.95–2.03 Å
Volume 48.0 Å³ per formula unit, formation energy -165 kcal/mol

### CrPO5
Space group Pnma (No. 62), 28 atoms in the conventional cell
Cell: a = 7.948 Å, b = 5.977 Å, c = 6.962 Å
Cr ×4; neighbours 5 O at 1.54–1.87 Å
P ×4; neighbours 4 O at 1.52 Å
O ×8; neighbours 1 P at 1.54 Å, 1 Cr at 1.86 Å
O ×4; neighbours 1 Cr at 1.54 Å
O ×4; neighbours 1 P at 1.52 Å, 1 Cr at 1.87 Å
O ×4; neighbours 1 P at 1.52 Å, 1 Cr at 1.87 Å
Volume 82.7 Å³ per formula unit, formation energy -339 kcal/mol

### Li2MnSnS4
Space group Pna2_1 (No. 33), 32 atoms in the conventional cell
Cell: a = 13.646 Å, b = 7.956 Å, c = 6.402 Å
Li ×4; neighbours 4 S at 2.39–2.42 Å
Li ×4; neighbours 4 S at 2.41–2.45 Å
Mn ×4; neighbours 4 S at 2.42–2.45 Å
Sn ×4; neighbours 4 S at 2.38 Å
S ×4; neighbours 1 Sn at 2.38 Å, 2 Li at 2.41–2.43 Å, 1 Mn at 2.44 Å
S ×4; neighbours 1 Sn at 2.39 Å, 2 Li at 2.39–2.41 Å, 1 Mn at 2.42 Å
S ×4; neighbours 1 Sn at 2.39 Å, 2 Li at 2.42–2.44 Å, 1 Mn at 2.45 Å
S ×4; neighbours 1 Sn at 2.39 Å, 2 Li at 2.42–2.45 Å, 1 Mn at 2.44 Å
Volume 173.8 Å³ per formula unit, formation energy -205 kcal/mol